Crystal structures (computed, from a machine-learned potential, ±0.03 eV per atom)

MoWSe4
Space group P-6m2 (No. 187), 6 atoms in the conventional cell
Cell: a = 3.276 Å, c = 12.934 Å
Mo ×1 at 0.6667 0.3333 0.5000; neighbours 6 Se at 2.52 Å
W ×1 at 0.0000 0.0000 0.0000; neighbours 6 Se at 2.52 Å
Se ×2 at 0.6667 0.3333 0.1293; neighbours 3 W at 2.52 Å
Se ×2 at 0.0000 0.0000 0.3713; neighbours 3 Mo at 2.52 Å
Volume 120.2 Å³ per formula unit, formation energy -4.20 eV per formula unit

---

MoWSe4
Space group P-3m1 (No. 164), 12 atoms in the conventional cell
Cell: a = 3.275 Å, c = 34.943 Å
Mo ×2 at 0.3333 0.6667 0.7218; neighbours 6 Se at 2.52 Å
W ×2 at 0.3333 0.6667 0.0929; neighbours 6 Se at 2.52 Å
Se ×2 at 0.3333 0.6667 0.9550; neighbours 3 W at 2.52 Å
Se ×2 at 0.3333 0.6667 0.3258; neighbours 3 Mo at 2.52 Å
Se ×2 at 0.6667 0.3333 0.7695; neighbours 3 Mo at 2.52 Å
Se ×2 at 0.6667 0.3333 0.1408; neighbours 3 W at 2.52 Å
Volume 162.3 Å³ per formula unit, formation energy -4.07 eV per formula unit
Same arrangement of atoms: MoWS4

---

MoW2Se6
Space group P3m1 (No. 156), 9 atoms in the conventional cell
Cell: a = 3.276 Å, c = 28.617 Å
Mo ×1 at 0.0000 0.0000 0.1206; neighbours 6 Se at 2.52 Å
W ×1 at 0.0000 0.0000 0.5735; neighbours 6 Se at 2.52 Å
W ×1 at 0.3333 0.6667 0.3469; neighbours 6 Se at 2.52 Å
Se ×1 at 0.0000 0.0000 0.4053; neighbours 3 W at 2.52 Å
Se ×1 at 0.3333 0.6667 0.0624; neighbours 3 Mo at 2.52 Å
Se ×1 at 0.3333 0.6667 0.5150; neighbours 3 W at 2.53 Å
Se ×1 at 0.3333 0.6667 0.1788; neighbours 3 Mo at 2.52 Å
Se ×1 at 0.3333 0.6667 0.6319; neighbours 3 W at 2.52 Å
Se ×1 at 0.0000 0.0000 0.2884; neighbours 3 W at 2.52 Å
Volume 265.9 Å³ per formula unit, formation energy -5.86 eV per formula unit

---

MoW3Se8
Space group P3m1 (No. 156), 12 atoms in the conventional cell
Cell: a = 3.276 Å, c = 34.948 Å
Mo ×1 at 0.6667 0.3333 0.0976; neighbours 6 Se at 2.52 Å
W ×1 at 0.6667 0.3333 0.4684; neighbours 6 Se at 2.52 Å
W ×1 at 0.0000 0.0000 0.2828; neighbours 6 Se at 2.52 Å
W ×1 at 0.0000 0.0000 0.6541; neighbours 6 Se at 2.52 Å
Se ×1 at 0.6667 0.3333 0.3306; neighbours 3 W at 2.52 Å
Se ×1 at 0.6667 0.3333 0.7019; neighbours 3 W at 2.52 Å
Se ×1 at 0.0000 0.0000 0.0500; neighbours 3 Mo at 2.52 Å
Se ×1 at 0.0000 0.0000 0.4205; neighbours 3 W at 2.52 Å
Se ×1 at 0.0000 0.0000 0.1453; neighbours 3 Mo at 2.52 Å
Se ×1 at 0.0000 0.0000 0.5162; neighbours 3 W at 2.52 Å
Se ×1 at 0.6667 0.3333 0.2349; neighbours 3 W at 2.52 Å
Se ×1 at 0.6667 0.3333 0.6062; neighbours 3 W at 2.53 Å
Volume 324.8 Å³ per formula unit, formation energy -7.76 eV per formula unit


Crystal structure

### MoW2Se6
Space group P-6m2 (No. 187), 9 atoms in the conventional cell
Cell: a = 3.276 Å, c = 28.577 Å
Mo ×1 at 0.6667 0.3333 0.0000; neighbours 6 Se at 2.52 Å
W ×2 at 0.3333 0.6667 0.7737; neighbours 6 Se at 2.52 Å
Se ×2 at 0.3333 0.6667 0.0583; neighbours 3 Mo at 2.52 Å
Se ×2 at 0.6667 0.3333 0.7152; neighbours 3 W at 2.52 Å
Se ×2 at 0.6667 0.3333 0.1678; neighbours 3 W at 2.53 Å
Volume 265.6 Å³ per formula unit, formation energy -5.86 eV per formula unit